Solid-state reactions, energies at 0 K (calculated)

2 BaSe + HfTe2 -> 2 BaTe + HfSe2   -0.46 ± 0.2 eV
3 CdF2 + Ga2S3 -> 3 CdS + 2 GaF3   -2.06 ± 0.3 eV
3 Rb2Se + Y2S3 -> 3 Rb2S + Y2Se3   1.54 ± 0.4 eV
3 BeBr2 + Sr3N2 -> Be3N2 + 3 SrBr2   -14.33 ± 0.5 eV
3 BeSe + 2 AlBr3 -> 3 BeBr2 + Al2Se3   0.34 ± 0.4 eV
6 LiF + Zn3N2 -> 2 Li3N + 3 ZnF2   11.29 ± 0.6 eV
2 Y2O3 + 3 ZrF4 -> 4 YF3 + 3 ZrO2   -6.55 ± 0.4 eV
3 LiF + ScI3 -> 3 LiI + ScF3   -1.12 ± 0.07 eV
3 BeBr2 + Al2O3 -> 3 BeO + 2 AlBr3   -0.82 ± 0.2 eV
6 LiI + Mg3N2 -> 2 Li3N + 3 MgI2   6.55 ± 0.6 eV

---

Lowest-energy products of mixtures of solids, 0 K

BaSe + Y: no products of lower energy found
ZnF2 + Rh: no products of lower energy found
3 GeBr4 + 4 Cr ⟶ 3 Ge + 4 CrBr3   -5.35 ± 0.4 eV
6 CoO + RuO2 ⟶ Ru + 2 Co3O4   -1.54 ± 0.3 eV
Tm2Te3 + 3 Eu ⟶ 2 Tm + 3 EuTe   -3.90 ± 0.3 eV
SnF4 + Zr ⟶ Sn + ZrF4   -6.98 ± 0.12 eV
Tl2S + 2 GeS ⟶ Ge + Tl2GeS3   -0.57 ± 0.2 eV
9 Rh2S3 + 22 In ⟶ 5 In2S3 + 6 In2Rh3S2   -17.51 ± 1.4 eV
SnO2 + BaO ⟶ BaSnO3   -1.25 ± 0.08 eV
3 CdSe + 2 Lu ⟶ 3 Cd + Lu2Se3   -6.08 ± 0.3 eV

---

BaSe + Ho2Se3: no products of lower energy found

Cr2O3 + PbO: no products of lower energy found

NdF3 + Au: no products of lower energy found

3 CoCl2 + 2 Ac -> 3 Co + 2 AcCl3
Formation energies (kJ/mol): CoCl2 -314; Ac 0; Co 0; AcCl3 -1109.
ΔE = 3×(0) + 2×(-1109) − 3×(-314) − 2×(0) = -1276 ± 20 kJ/mol

IrO2 + Ru -> Ir + RuO2
Formation energies (kJ/mol): IrO2 -249.7; Ru 0.0; Ir 0.0; RuO2 -310.4.
ΔE = 1×(0.0) + 1×(-310.4) − 1×(-249.7) − 1×(0.0) ≈ -61 ± 8 kJ/mol

Ge3N4 + 4 La -> 3 Ge + 4 LaN
Formation energies (kJ/mol): Ge3N4 -114.0; La 0.0; Ge 0.0; LaN -272.2.
ΔE = 3×(0.0) + 4×(-272.2) − 1×(-114.0) − 4×(0.0) ≈ -975 ± 90 kJ/mol

LiF + HoF3: no products of lower energy found

MoO2 + Bi: no products of lower energy found